## Crystal structures of LiBeH3 (calculated, ±3 kJ/mol)

a) Pnma, 30.5 Å³ per formula unit, relative energy 61.4 kJ/mol; a = 4.494 Å, b = 6.233 Å, c = 4.353 Å
   Li: 8 H at 1.90–2.15 Å
   Be: 6 H at 1.60–1.62 Å
   H: 2 Be at 1.60–1.62 Å, 2 to 3 Li at 1.90–2.15 Å

b) P-1, 43.1 Å³ per formula unit, relative energy 3.6 kJ/mol; a = 4.649 Å, b = 6.209 Å, c = 6.446 Å, α = 97.0 °, β = 99.1 °, γ = 107.3 °
   Li: 4 to 5 H at 1.83–2.04 Å
   Be: 4 H at 1.41–1.44 Å
   H: 1 to 2 Be at 1.41–1.44 Å, 0 to 2 Li at 1.83–2.04 Å

c) P2_1/c, 39.8 Å³ per formula unit, relative energy 0.0 kJ/mol; a = 5.988 Å, b = 6.140 Å, c = 13.104 Å, β = 97.1 °
   Li: 6 to 7 H at 1.85–2.30 Å
   Be: 4 H at 1.39–1.44 Å
   H: 1 to 2 Be at 1.39–1.44 Å, 1 to 3 Li at 1.85–2.30 Å

d) C2/c, 38.2 Å³ per formula unit, relative energy 5.2 kJ/mol; a = 8.664 Å, b = 7.997 Å, c = 4.682 Å, β = 109.7 °
   Li: 6 H at 1.84–2.21 Å
   Be: 4 H at 1.40–1.47 Å
   H: 1 to 2 Be at 1.40–1.47 Å, 1 to 3 Li at 1.84–2.21 Å